# Relaxed crystal structures (calculated, machine-learned potential, ±0.03 eV/atom)

K2NaNbO2F4
Space group P4_2/mnm (No. 136), 20 atoms in the conventional cell
Cell: a = 5.948 Å, c = 8.401 Å
K ×4 at 0.0000 0.5000 0.7500
Na ×2 at 0.5000 0.5000 0.0000
Nb ×2 at 0.0000 0.0000 0.0000
O ×4 at 0.2207 0.7793 0.0000
F ×4 at 0.7369 0.2631 0.5000
F ×4 at 0.0000 0.0000 0.2373
Volume 148.6 Å³ per formula unit, formation energy −2.925 eV/atom

K2NaNdF6
Space group Fm-3m (No. 225), 40 atoms in the conventional cell
Cell: a = 8.883 Å
K ×8 at 0.7500 0.2500 0.2500
Na ×4 at 0.0000 0.0000 0.5000
Nd ×4 at 0.5000 0.0000 0.5000
F ×24 at 0.7512 0.0000 0.5000
Volume 175.2 Å³ per formula unit, formation energy −3.458 eV/atom
Same arrangement of atoms: K2LiCeI6, Ba2ZnUO6, K2LiPrCl6, K2AlAuCl6

K2Na2NdF7
Space group Im-3m (No. 229), 144 atoms in the conventional cell
Cell: a = 12.623 Å
K ×24 at 0.0000 0.3056 0.3056
Na ×16 at 0.1197 0.1197 0.1197
Na ×8 at 0.2500 0.2500 0.2500
Nd ×12 at 0.3651 0.0000 0.0000
F ×48 at 0.6271 0.6271 0.8018
F ×24 at 0.6384 0.5000 0.0000
F ×12 at 0.1750 0.0000 0.0000
Volume 167.6 Å³ per formula unit, formation energy −3.457 eV/atom

K2NaTiOF5
Space group I4mm (No. 107), 20 atoms in the conventional cell
Cell: a = 5.836 Å, c = 8.315 Å
K ×4 at 0.0000 0.5000 0.2579
Na ×2 at 0.5000 0.5000 0.0027
Ti ×2 at 0.0000 0.0000 0.0189
O ×2 at 0.0000 0.0000 0.2216
F ×8 at 0.7323 0.7323 0.4933
F ×2 at 0.5000 0.5000 0.2680
Volume 141.6 Å³ per formula unit, formation energy −3.280 eV/atom
Same arrangement of atoms: K2NaVOF5, Cs2RbZrOF5

KNaWO2F4
Space group P4/nmm (No. 129), 18 atoms in the conventional cell, origin choice 2
Cell: a = 5.931 Å, c = 8.280 Å
K ×2 at 0.2500 0.7500 0.0000
Na ×2 at 0.7500 0.7500 0.7271
W ×2 at 0.7500 0.7500 0.2429
O ×2 at 0.7500 0.7500 0.4557
O ×2 at 0.7500 0.7500 0.0212
F ×8 at 0.9794 0.5206 0.2343
Volume 145.6 Å³ per formula unit, formation energy −2.623 eV/atom

K2NaPrF6
Space group Fm-3m (No. 225), 40 atoms in the conventional cell
Cell: a = 8.908 Å
K ×8 at 0.7500 0.2500 0.2500
Na ×4 at 0.0000 0.5000 0.0000
Pr ×4 at 0.5000 0.0000 0.5000
F ×24 at 0.7521 0.5000 0.0000
Volume 176.7 Å³ per formula unit, formation energy −3.446 eV/atom
Same arrangement of atoms: Rb2AgSmCl6, K2HgAsCl6, Ba2TmNbO6, Rb2HgScBr6